Bond lengths by coordination number (computed)

- Rh–F: neighbours 6, average length, median 1.96 Å, average length, middle 80% 1.89–1.98 Å, crystals 55, example K2HgRhF6

* * *

bond,neighbours,"average length, median (Å)","average length, middle 80% (Å)",crystals,example
Rh–O,4,2.02,1.90–2.05,4,Sr6Nd4Mn3Rh2O20
Rh–O,5,1.95,1.90–2.05,6,Ba4MgRh4O12
Rh–O,6,2.03,1.99–2.07,170,DyRhO3

* * *

bond: Ru–F
neighbours: 6
average length, median (Å): 1.99
average length, middle 80% (Å): 1.85–2.01
crystals: 49
example: Na2LiRuF6

* * *

- Sb(III)–Se: neighbours 3, average length, median 2.58 Å, average length, middle 80% 2.56–2.61 Å, crystals 12, example Sb2Se3
- Sb(III)–Se: neighbours 6, average length, median 2.87 Å, average length, middle 80% 2.86–2.87 Å, crystals 4, example NaSbSe2

* * *

bond	neighbours	average length, median (Å)	average length, middle 80% (Å)	crystals	example
Sc(III)–Se	6	2.69	2.68–2.71	8	Sc2Se3

* * *

| bond | neighbours | average length, median (Å) | average length, middle 80% (Å) | crystals | example |
| --- | --- | --- | --- | --- | --- |
| Si–N | 4 | 1.73 | 1.71–1.77 | 205 | Cr3Si6N11 |